Crystal structures (computed, ±0.03 eV per atom)

### Li7V7P6O24F3
Space group P6_3 (No. 173), 94 atoms in the conventional cell
Cell: a = 13.471 Å, c = 6.204 Å
Li ×6 at 0.2566 0.0755 0.2379; neighbours 5 O at 1.98–2.46 Å
Li ×6 at 0.4842 0.1143 0.7414; neighbours 1 F at 1.93 Å, 3 O at 1.98–2.11 Å
Li ×2 at 0.3333 0.6667 0.1547; neighbours 3 F at 1.88 Å
V ×6 at 0.1241 0.4209 0.4881; neighbours 5 O at 2.08–2.15 Å, 1 F at 2.14 Å
V ×6 at 0.1221 0.4191 0.9869; neighbours 5 O at 2.07–2.16 Å, 1 F at 2.12 Å
V ×2 at 0.0000 0.0000 0.4878; neighbours 6 O at 2.21 Å
P ×6 at 0.2431 0.0620 0.7375; neighbours 4 O at 1.52–1.57 Å
P ×6 at 0.4840 0.1174 0.2392; neighbours 4 O at 1.52–1.57 Å
O ×6 at 0.1103 0.9877 0.7378; neighbours 1 P at 1.55 Å, 1 Li at 2.08 Å, 2 V at 2.21 Å
O ×6 at 0.0078 0.3152 0.7365; neighbours 1 P at 1.57 Å, 1 Li at 2.11 Å, 2 V at 2.14 Å
O ×6 at 0.3647 0.0046 0.2408; neighbours 1 P at 1.57 Å, 1 Li at 2.10 Å, 2 V at 2.15 Å
O ×6 at 0.2797 0.1351 0.9397; neighbours 1 P at 1.52 Å, 1 Li at 1.98 Å, 1 V at 2.08 Å
O ×6 at 0.2787 0.1355 0.5357; neighbours 1 P at 1.52 Å, 1 Li at 1.98 Å, 1 V at 2.07 Å
O ×6 at 0.5461 0.1182 0.0335; neighbours 1 P at 1.52 Å, 1 Li at 1.98 Å, 1 V at 2.10 Å
O ×6 at 0.4622 0.2189 0.2381; neighbours 1 P at 1.54 Å, 2 V at 2.10 Å, 1 Li at 2.46 Å
O ×6 at 0.1234 0.5748 0.9458; neighbours 1 P at 1.53 Å, 1 Li at 2.01 Å, 1 V at 2.10 Å
F ×6 at 0.2422 0.5117 0.2336; neighbours 2 Li at 1.88–1.93 Å, 2 V at 2.12–2.14 Å
Volume 487.5 Å³ per formula unit, formation energy -122.78 eV per formula unit

### Li2WPO4F
Space group P1 (No. 1), 18 atoms in the conventional cell
Cell: a = 5.323 Å, b = 5.715 Å, c = 7.293 Å, α = 71.25 °, β = 72.45 °, γ = 81.06 °
Li ×1 at 0.3968 0.4665 0.7918; neighbours 1 F at 1.78 Å, 4 O at 2.06–2.38 Å
Li ×1 at 0.5303 0.6934 0.2559; neighbours 1 F at 1.85 Å, 3 O at 1.99–2.10 Å
Li ×1 at 0.4422 0.2802 0.5318; neighbours 2 F at 1.78–1.88 Å, 2 O at 1.86–2.00 Å
Li ×1 at 0.8656 0.4315 0.0929; neighbours 3 O at 1.87–1.91 Å, 1 F at 1.94 Å
P ×1 at 0.6061 0.8735 0.7965; neighbours 4 O at 1.49–1.58 Å
P ×1 at 0.3496 0.1886 0.2112; neighbours 4 O at 1.53 Å
W ×1 at 0.9894 0.9413 0.0564; neighbours 4 O at 2.10–2.13 Å, 1 W at 2.29 Å
W ×1 at 0.9997 0.6910 0.3705; neighbours 3 O at 2.09–2.22 Å, 2 F at 2.10–2.35 Å, 1 W at 2.29 Å
O ×1 at 0.2807 0.9403 0.3711; neighbours 1 P at 1.53 Å, 1 Li at 1.99 Å, 1 W at 2.22 Å
O ×1 at 0.6063 0.1489 0.7383; neighbours 1 P at 1.49 Å, 2 Li at 1.86–2.06 Å
O ×1 at 0.2917 0.4118 0.2948; neighbours 1 P at 1.54 Å, 2 Li at 2.00–2.10 Å, 1 W at 2.13 Å
O ×1 at 0.1873 0.2338 0.0578; neighbours 1 P at 1.55 Å, 2 Li at 1.90–2.07 Å, 1 W at 2.11 Å
O ×1 at 0.7535 0.7537 0.9668; neighbours 1 P at 1.58 Å, 2 Li at 1.87–2.03 Å, 1 W at 2.13 Å
O ×1 at 0.3231 0.7792 0.8893; neighbours 1 P at 1.56 Å, 1 Li at 2.07 Å, 1 W at 2.10 Å
O ×1 at 0.7171 0.7670 0.6182; neighbours 1 P at 1.53 Å, 1 W at 2.09 Å, 1 Li at 2.38 Å
O ×1 at 0.6477 0.1850 0.1100; neighbours 1 P at 1.53 Å, 1 Li at 1.91 Å, 1 W at 2.13 Å
F ×1 at 0.7504 0.4419 0.3691; neighbours 3 Li at 1.85–1.94 Å, 1 W at 2.10 Å
F ×1 at 0.1905 0.4821 0.6362; neighbours 2 Li at 1.78 Å, 1 W at 2.35 Å
Volume 99.9 Å³ per formula unit, formation energy -19.79 eV per formula unit

### LiWPO4F
Space group P-1 (No. 2), 16 atoms in the conventional cell
Cell: a = 5.156 Å, b = 5.525 Å, c = 7.358 Å, α = 106.77 °, β = 108.27 °, γ = 97.57 °
Li ×2 at 0.2699 0.6025 0.1748; neighbours 1 F at 1.90 Å, 4 O at 2.02–2.14 Å
P ×2 at 0.3175 0.6307 0.7661; neighbours 4 O at 1.51–1.56 Å
W ×1 at 0.0000 0.0000 0.0000; neighbours 4 O at 2.07–2.13 Å, 2 F at 2.08 Å
W ×1 at 0.0000 0.0000 0.5000; neighbours 4 O at 2.08 Å, 2 F at 2.09 Å
O ×2 at 0.3815 0.2526 0.0750; neighbours 1 P at 1.53 Å, 1 W at 2.07 Å, 1 Li at 2.08 Å
O ×2 at 0.6831 0.6549 0.3326; neighbours 1 P at 1.53 Å, 1 Li at 2.02 Å, 1 W at 2.09 Å
O ×2 at 0.7533 0.2312 0.3862; neighbours 1 P at 1.51 Å, 1 W at 2.08 Å
O ×2 at 0.8888 0.3535 0.1170; neighbours 1 P at 1.56 Å, 2 Li at 2.09–2.14 Å, 1 W at 2.13 Å
F ×2 at 0.1590 0.9165 0.2664; neighbours 1 Li at 1.90 Å, 2 W at 2.08 Å
Volume 92.4 Å³ per formula unit, formation energy -17.91 eV per formula unit

### Li2WPO4F
Space group P1 (No. 1), 18 atoms in the conventional cell
Cell: a = 5.052 Å, b = 5.700 Å, c = 7.340 Å, α = 75.07 °, β = 76.83 °, γ = 82.82 °
Li ×1 at 0.5333 0.9037 0.1139; neighbours 2 F at 1.79–1.82 Å, 2 O at 1.90–2.08 Å
Li ×1 at 0.0151 0.6726 0.0964; neighbours 2 F at 1.82–1.99 Å, 2 O at 1.88–1.92 Å
Li ×1 at 0.1047 0.0195 0.3664; neighbours 1 F at 1.76 Å, 3 O at 1.93–1.95 Å
Li ×1 at 0.7126 0.9357 0.6769; neighbours 1 F at 1.83 Å, 4 O at 1.91–2.27 Å
P ×1 at 0.5996 0.3344 0.2897; neighbours 4 O at 1.51–1.58 Å
P ×1 at 0.3062 0.6927 0.7268; neighbours 4 O at 1.51–1.55 Å
W ×1 at 0.0194 0.2015 0.8588; neighbours 2 F at 2.07–2.61 Å, 3 O at 2.10–2.22 Å, 1 W at 2.26 Å
W ×1 at 0.9548 0.4202 0.5665; neighbours 4 O at 2.08–2.16 Å, 1 W at 2.26 Å
O ×1 at 0.1165 0.7356 0.5806; neighbours 1 P at 1.55 Å, 2 Li at 1.95–2.27 Å, 1 W at 2.10 Å
O ×1 at 0.7627 0.1910 0.4484; neighbours 1 P at 1.58 Å, 2 Li at 1.91–1.93 Å, 1 W at 2.16 Å
O ×1 at 0.6001 0.6323 0.6386; neighbours 1 P at 1.51 Å, 1 Li at 1.99 Å, 1 W at 2.08 Å
O ×1 at 0.1930 0.4955 0.9068; neighbours 1 P at 1.55 Å, 1 Li at 1.92 Å, 1 W at 2.12 Å
O ×1 at 0.6673 0.5958 0.2457; neighbours 1 P at 1.51 Å, 2 Li at 1.88 Å
O ×1 at 0.6901 0.2247 0.1126; neighbours 1 P at 1.54 Å, 1 Li at 2.08 Å, 1 W at 2.22 Å
O ×1 at 0.2921 0.2979 0.3672; neighbours 1 P at 1.55 Å, 1 Li at 1.95 Å, 1 W at 2.15 Å
O ×1 at 0.3188 0.9366 0.7780; neighbours 1 P at 1.54 Å, 1 Li at 1.96 Å, 1 W at 2.10 Å
F ×1 at 0.8127 0.8928 0.9084; neighbours 3 Li at 1.82–1.99 Å, 1 W at 2.07 Å
F ×1 at 0.1693 0.9041 0.1595; neighbours 3 Li at 1.76–1.82 Å, 1 W at 2.61 Å
Volume 99.2 Å³ per formula unit, formation energy -20.45 eV per formula unit

### LiReO2F4
Space group P-42_1m (No. 113), 16 atoms in the conventional cell
Cell: a = 4.667 Å, c = 8.791 Å
Li ×2 at 0.0000 0.5000 0.9199; neighbours 6 F at 1.98–2.07 Å
Re ×2 at 0.0000 0.5000 0.2754; neighbours 2 O at 1.68 Å, 4 F at 1.87–2.01 Å
O ×4 at 0.1981 0.3019 0.3960; neighbours 1 Re at 1.68 Å
F ×4 at 0.6874 0.1874 0.9046; neighbours 2 Li at 1.98–2.07 Å, 1 Re at 2.01 Å
F ×4 at 0.2801 0.7801 0.2398; neighbours 1 Re at 1.87 Å, 1 Li at 2.02 Å
Volume 95.7 Å³ per formula unit, formation energy -18.44 eV per formula unit

### Li2SbSO4F3
Space group P2_12_12_1 (No. 19), 44 atoms in the conventional cell
Cell: a = 4.643 Å, b = 9.541 Å, c = 12.802 Å
Li ×4 at 0.8323 0.9944 0.7217; neighbours 3 O at 1.92–2.02 Å, 2 F at 1.94–2.26 Å
Li ×4 at 0.0856 0.7648 0.4058; neighbours 4 F at 1.94–2.29 Å, 1 O at 2.04 Å
Sb ×4 at 0.1148 0.4683 0.5215; neighbours 3 F at 1.96–2.05 Å, 2 O at 2.28–2.37 Å
S ×4 at 0.8508 0.6807 0.1773; neighbours 4 O at 1.45–1.50 Å
O ×4 at 0.0087 0.6657 0.0765; neighbours 1 S at 1.49 Å, 1 Sb at 2.28 Å
O ×4 at 0.2933 0.3154 0.3239; neighbours 1 S at 1.45 Å, 1 Li at 1.92 Å
O ×4 at 0.3680 0.0654 0.3184; neighbours 1 S at 1.50 Å, 1 Li at 1.95 Å, 1 Sb at 2.37 Å
O ×4 at 0.0462 0.6641 0.2660; neighbours 1 S at 1.46 Å, 2 Li at 2.02–2.04 Å
F ×4 at 0.3156 0.5843 0.6245; neighbours 2 Li at 1.95–2.26 Å, 1 Sb at 1.96 Å
F ×4 at 0.1111 0.1522 0.9891; neighbours 2 Li at 1.94 Å, 1 Sb at 2.05 Å
F ×4 at 0.3709 0.5698 0.4212; neighbours 2 Li at 1.94–2.29 Å, 1 Sb at 2.00 Å
Volume 141.8 Å³ per formula unit, formation energy -24.52 eV per formula unit

### Li3V2S2O8F6
Space group Pc (No. 7), 42 atoms in the conventional cell
Cell: a = 7.362 Å, b = 7.084 Å, c = 10.800 Å, β = 111.57 °
Li ×2 at 0.7825 0.4070 0.7362; neighbours 3 F at 1.87–2.04 Å, 2 O at 1.90–2.15 Å
Li ×2 at 0.3568 0.0524 0.7929; neighbours 1 F at 1.88 Å, 4 O at 1.97–2.36 Å
Li ×2 at 0.7689 0.9548 0.7091; neighbours 1 F at 1.89 Å, 2 O at 1.99–2.08 Å
V ×2 at 0.9956 0.8836 0.4993; neighbours 4 F at 1.87–2.00 Å, 2 O at 1.95–1.98 Å
V ×2 at 0.0042 0.6156 0.9904; neighbours 4 F at 1.74–1.93 Å, 2 O at 1.90–2.00 Å
S ×2 at 0.6347 0.3631 0.9819; neighbours 4 O at 1.43–1.53 Å
S ×2 at 0.3687 0.1126 0.5239; neighbours 4 O at 1.43–1.51 Å
O ×2 at 0.7446 0.4849 0.9181; neighbours 1 S at 1.51 Å, 1 V at 2.00 Å, 1 Li at 2.15 Å
O ×2 at 0.7694 0.8036 0.5446; neighbours 1 S at 1.53 Å, 1 V at 1.98 Å, 1 Li at 2.08 Å
O ×2 at 0.6027 0.4625 0.0882; neighbours 1 S at 1.44 Å, 1 Li at 1.90 Å
O ×2 at 0.4630 0.7057 0.3784; neighbours 1 S at 1.43 Å, 1 Li at 1.97 Å
O ×2 at 0.2601 0.2824 0.5460; neighbours 1 S at 1.51 Å, 1 V at 1.90 Å
O ×2 at 0.2226 0.0377 0.9599; neighbours 1 S at 1.49 Å, 1 V at 1.95 Å, 1 Li at 2.36 Å
O ×2 at 0.4685 0.1551 0.4355; neighbours 1 S at 1.43 Å, 1 Li at 2.07 Å
O ×2 at 0.4969 0.9485 0.1559; neighbours 1 S at 1.46 Å, 2 Li at 1.99–2.09 Å
F ×2 at 0.9667 0.6493 0.1391; neighbours 1 V at 1.74 Å, 1 Li at 2.04 Å
F ×2 at 0.8628 0.8287 0.3150; neighbours 2 Li at 1.87–1.89 Å, 1 V at 1.91 Å
F ×2 at 0.1118 0.6250 0.5363; neighbours 2 V at 1.87–2.00 Å
F ×2 at 0.9818 0.4029 0.3212; neighbours 1 V at 1.78 Å, 1 Li at 1.95 Å
F ×2 at 0.1129 0.0356 0.1755; neighbours 1 V at 1.87 Å, 1 Li at 1.88 Å
F ×2 at 0.8843 0.8604 0.9381; neighbours 2 V at 1.93–2.00 Å
Volume 261.9 Å³ per formula unit, formation energy -50.23 eV per formula unit

### Li2VSO4F3
Space group P2_1/c (No. 14), 44 atoms in the conventional cell
Cell: a = 6.887 Å, b = 10.119 Å, c = 8.156 Å, β = 94.36 °
Li ×4 at 0.2635 0.2406 0.5491; neighbours 2 F at 1.93–2.22 Å, 2 O at 1.95–2.21 Å
Li ×4 at 0.3087 0.7155 0.5397; neighbours 2 F at 1.88 Å, 2 O at 1.90–2.31 Å
V ×2 at 0.0000 0.5000 0.0000; neighbours 4 F at 1.88–1.94 Å, 2 O at 2.04 Å
V ×2 at 0.5000 0.5000 0.0000; neighbours 4 F at 1.90–1.98 Å, 2 O at 1.98 Å
S ×4 at 0.2807 0.0219 0.8208; neighbours 4 O at 1.44–1.50 Å
O ×4 at 0.1347 0.0888 0.7025; neighbours 1 S at 1.50 Å, 1 V at 2.04 Å, 1 Li at 2.21 Å
O ×4 at 0.1879 0.9278 0.9215; neighbours 1 S at 1.44 Å, 1 Li at 1.90 Å
O ×4 at 0.3823 0.1266 0.9156; neighbours 1 S at 1.46 Å, 2 Li at 1.95–2.31 Å
O ×4 at 0.4208 0.9509 0.7196; neighbours 1 S at 1.50 Å, 1 V at 1.98 Å
F ×4 at 0.0927 0.8286 0.5484; neighbours 1 V at 1.88 Å, 1 Li at 1.88 Å
F ×4 at 0.2383 0.4458 0.9060; neighbours 2 V at 1.94–1.98 Å, 1 Li at 2.22 Å
F ×4 at 0.5279 0.1763 0.5768; neighbours 2 Li at 1.88–1.93 Å, 1 V at 1.90 Å
Volume 141.7 Å³ per formula unit, formation energy -26.95 eV per formula unit


Crystal structure (±0.7 kcal/mol per atom)

LiVSO4F3
Space group Pc (No. 7), 40 atoms in the conventional cell
Cell: a = 7.070 Å, b = 10.493 Å, c = 7.758 Å, β = 91.73 °
Li ×2 at 0.5180 0.1061 0.5323
Li ×2 at 0.0504 0.4626 0.4688
V ×2 at 0.9906 0.8033 0.4809
V ×2 at 0.4931 0.7649 0.4841
S ×2 at 0.7662 0.2711 0.3164
S ×2 at 0.2309 0.7659 0.1428
O ×2 at 0.9060 0.1982 0.2128
O ×2 at 0.8369 0.3984 0.3453
O ×2 at 0.7303 0.2010 0.4708
O ×2 at 0.5831 0.2769 0.2114
O ×2 at 0.4112 0.7982 0.2478
O ×2 at 0.2143 0.6298 0.1203
O ×2 at 0.2489 0.8375 0.9863
O ×2 at 0.0692 0.8129 0.2440
F ×2 at 0.0283 0.3675 0.9849
F ×2 at 0.7409 0.7579 0.3964
F ×2 at 0.5410 0.0669 0.0169
F ×2 at 0.4352 0.6079 0.4522
F ×2 at 0.2471 0.1894 0.0661
F ×2 at 0.9518 0.9631 0.4719
Volume 143.8 Å³ per formula unit, formation energy -523 kcal/mol